Ag8CaSi2O8 polymorphs (calculated, machine-learned potential, ±12 kJ/mol)

A) P1, 297.9 Å³ per formula unit, relative energy 0.0 kJ/mol
   Ca: 5 O at 2.22–2.44 Å
   Si: 4 O at 1.61–1.67 Å
   Ag: 1 to 3 O at 2.06–2.46 Å, 0 to 1 Ag at 2.61–2.68 Å
   O: 1 Si at 1.61–1.67 Å, 1 to 3 Ag at 2.06–2.46 Å, 0 to 1 Ca at 2.22–2.44 Å

B) P1, 308.6 Å³ per formula unit, relative energy 8.6 kJ/mol
   Ca: 5 O at 2.32–2.41 Å
   Si: 4 O at 1.61–1.66 Å
   Ag: 2 to 4 O at 2.10–2.74 Å, 0 to 2 Ag at 2.68–2.71 Å
   O: 1 Si at 1.61–1.66 Å, 1 to 4 Ag at 2.10–2.74 Å, 0 to 1 Ca at 2.32–2.41 Å

* * *

Relaxed crystal structures (±5 kJ/mol per atom)

### AgCaF5
Space group P-1 (No. 2), 14 atoms in the conventional cell
Cell: a = 4.662 Å, b = 5.364 Å, c = 7.991 Å, α = 84.68 °, β = 75.19 °, γ = 86.42 °
Ca ×2 at 0.5041 0.5083 0.2114; neighbours 7 F at 2.18–2.68 Å
Ag ×1 at 0.0000 0.0000 0.0000; neighbours 6 F at 1.92–2.55 Å
Ag ×1 at 0.0000 0.0000 0.5000; neighbours 4 F at 1.90 Å
F ×2 at 0.0107 0.3006 0.8456; neighbours 1 Ag at 1.93 Å, 2 Ca at 2.46–2.68 Å
F ×2 at 0.6441 0.1712 0.6112; neighbours 1 Ag at 1.90 Å, 1 Ca at 2.29 Å
F ×2 at 0.1453 0.8231 0.7950; neighbours 1 Ag at 1.92 Å, 1 Ca at 2.33 Å
F ×2 at 0.5725 0.7463 0.9699; neighbours 2 Ca at 2.18 Å, 1 Ag at 2.55 Å
F ×2 at 0.8026 0.6933 0.5524; neighbours 1 Ag at 1.90 Å, 1 Ca at 2.28 Å
Volume 96.1 Å³ per formula unit, formation energy -1564 kJ/mol

---

### LiDy2Nb2O8
Space group P1 (No. 1), 13 atoms in the conventional cell
Cell: a = 5.856 Å, b = 6.071 Å, c = 6.178 Å, α = 112.34 °, β = 101.97 °, γ = 109.64 °
Li ×1 at 0.7075 0.6783 0.9808; neighbours 4 O at 1.88–1.98 Å
Dy ×1 at 0.1971 0.3275 0.5479; neighbours 7 O at 2.27–2.39 Å
Dy ×1 at 0.7882 0.6612 0.4521; neighbours 7 O at 2.24–2.39 Å
Nb ×1 at 0.7194 0.1343 0.8873; neighbours 4 O at 1.82–1.96 Å
Nb ×1 at 0.2947 0.8827 0.1127; neighbours 4 O at 1.81–1.95 Å
O ×1 at 0.5673 0.7428 0.7217; neighbours 1 Li at 1.88 Å, 1 Nb at 1.96 Å, 2 Dy at 2.32–2.35 Å
O ×1 at 0.9256 0.3440 0.2331; neighbours 1 Nb at 1.86 Å, 2 Dy at 2.30–2.39 Å
O ×1 at 0.5311 0.2946 0.8037; neighbours 1 Nb at 1.82 Å, 1 Li at 1.91 Å, 1 Dy at 2.36 Å
O ×1 at 0.9503 0.1151 0.7130; neighbours 1 Nb at 1.90 Å, 2 Dy at 2.27–2.31 Å
O ×1 at 0.0326 0.8709 0.2634; neighbours 1 Li at 1.90 Å, 1 Nb at 1.95 Å, 2 Dy at 2.35–2.37 Å
O ×1 at 0.0709 0.6569 0.7671; neighbours 1 Nb at 1.89 Å, 2 Dy at 2.29–2.39 Å
O ×1 at 0.5076 0.7458 0.1997; neighbours 1 Nb at 1.81 Å, 1 Li at 1.98 Å, 1 Dy at 2.35 Å
O ×1 at 0.4420 0.2648 0.3070; neighbours 1 Nb at 1.92 Å, 2 Dy at 2.24–2.29 Å
Volume 176.6 Å³ per formula unit, formation energy -3863 kJ/mol

---

### HfTiRh2
Space group Fmmm (No. 69), 16 atoms in the conventional cell
Cell: a = 6.090 Å, b = 6.420 Å, c = 6.491 Å
Hf ×4 at 0.5000 0.5000 0.0000; neighbours 8 Rh at 2.74 Å, 6 Ti at 3.04–3.25 Å
Ti ×4 at 0.0000 0.5000 0.0000; neighbours 8 Rh at 2.74 Å, 6 Hf at 3.04–3.25 Å
Rh ×8 at 0.7500 0.7500 0.2500; neighbours 4 Hf at 2.74 Å, 4 Ti at 2.74 Å, 6 Rh at 3.04–3.25 Å
Volume 63.4 Å³ per formula unit, formation energy -303 kJ/mol

---

### Li7Mn5O12
Space group P-1 (No. 2), 48 atoms in the conventional cell
Cell: a = 5.708 Å, b = 8.434 Å, c = 9.014 Å, α = 107.95 °, β = 90.19 °, γ = 90.03 °
Li ×1 at 0.0000 0.0000 0.5000; neighbours 6 O at 2.09–2.13 Å
Li ×1 at 0.5000 0.5000 0.0000; neighbours 6 O at 2.07–2.34 Å
Li ×2 at 0.7583 0.2464 0.7475; neighbours 6 O at 2.01–2.16 Å
Li ×2 at 0.2451 0.2468 0.7461; neighbours 6 O at 1.99–2.18 Å
Li ×2 at 0.2479 0.0860 0.2575; neighbours 6 O at 1.98–2.20 Å
Li ×2 at 0.7513 0.5863 0.7538; neighbours 6 O at 2.01–2.12 Å
Li ×2 at 0.0060 0.3291 0.4972; neighbours 6 O at 2.05–2.39 Å
Li ×2 at 0.5003 0.8406 0.0249; neighbours 5 O at 2.08–2.16 Å
Mn ×1 at 0.0000 0.5000 0.0000; neighbours 6 O at 1.92 Å, 2 Mn at 2.81 Å
Mn ×1 at 0.5000 0.0000 0.5000; neighbours 6 O at 1.92 Å, 2 Mn at 2.81 Å
Mn ×2 at 0.0030 0.1640 0.9911; neighbours 6 O at 1.91–2.27 Å, 1 Mn at 2.81 Å
Mn ×2 at 0.5017 0.6642 0.4916; neighbours 6 O at 1.87–1.98 Å, 2 Mn at 2.81 Å
Mn ×2 at 0.2439 0.9180 0.7434; neighbours 6 O at 1.85–2.21 Å
Mn ×2 at 0.7536 0.4191 0.2512; neighbours 6 O at 1.89–2.22 Å
O ×2 at 0.5124 0.9348 0.2763; neighbours 2 Mn at 1.91 Å, 4 Li at 2.02–2.16 Å
O ×2 at 0.0109 0.4340 0.7757; neighbours 2 Mn at 1.89–1.93 Å, 4 Li at 2.01–2.39 Å
O ×2 at 0.2711 0.4956 0.4934; neighbours 3 Mn at 1.90–2.20 Å, 3 Li at 2.07–2.15 Å
O ×2 at 0.7653 0.0007 0.9991; neighbours 3 Mn at 1.94–2.21 Å, 3 Li at 2.08–2.20 Å
O ×2 at 0.2768 0.1697 0.5000; neighbours 2 Mn at 1.87–1.92 Å, 4 Li at 2.05–2.13 Å
O ×2 at 0.7704 0.6660 0.9995; neighbours 2 Mn at 1.91 Å, 4 Li at 2.08–2.18 Å
O ×2 at 0.5224 0.2597 0.2782; neighbours 3 Mn at 1.95–1.98 Å, 2 Li at 2.11 Å
O ×2 at 0.0203 0.7468 0.7451; neighbours 3 Mn at 1.91–2.27 Å, 3 Li at 2.06–2.09 Å
O ×2 at 0.2744 0.8276 0.4864; neighbours 3 Mn at 1.90–2.21 Å, 3 Li at 2.01–2.12 Å
O ×2 at 0.7681 0.3331 0.9924; neighbours 3 Mn at 1.92–2.22 Å, 3 Li at 2.07–2.10 Å
O ×2 at 0.0111 0.0708 0.7439; neighbours 2 Mn at 1.85–2.12 Å, 4 Li at 1.98–2.09 Å
O ×2 at 0.5134 0.5825 0.2730; neighbours 2 Mn at 1.88–1.91 Å, 4 Li at 2.04–2.34 Å
Volume 206.4 Å³ per formula unit, formation energy -5036 kJ/mol

* * *

Isostructural CaEAg2, E = Ce, Pr, Nd, Pm and Sm, Fm-3m (No. 225)

| compound | a (Å) | volume per formula unit (Å³) | E–Ag distance (Å) | formation energy (kJ/mol) |
| --- | --- | --- | --- | --- |
| CaCeAg2 | 7.420 | 102.1 | 3.21 | -87 |
| CaPrAg2 | 7.387 | 100.8 | 3.20 | -91 |
| CaNdAg2 | 7.362 | 99.8 | 3.19 | -88 |
| CaPmAg2 | 7.333 | 98.6 | 3.18 | -88 |
| CaSmAg2 | 7.332 | 98.5 | 3.17 | -88 |

* * *

Ag4CaMn4O16 polymorphs (±16 kJ/mol)

A) P1, 341.4 Å³ per formula unit, relative energy 0.0 kJ/mol; a = 5.732 Å, b = 7.136 Å, c = 8.371 Å, α = 91.4 °, β = 90.5 °, γ = 94.1 °
   Ca: 7 O at 2.29–2.49 Å
   Mn: 4 O at 1.61–1.68 Å
   Ag: 6 O at 2.20–2.76 Å
   O: 1 Mn at 1.61–1.68 Å, 0 to 1 Ca at 2.29–2.49 Å, 1 to 3 Ag at 2.20–2.76 Å

B) P1, 349.2 Å³ per formula unit, relative energy 45.7 kJ/mol; a = 5.518 Å, b = 7.673 Å, c = 8.269 Å, α = 87.7 °, β = 88.3 °, γ = 87.1 °
   Ca: 7 O at 2.33–2.56 Å
   Mn: 4 O at 1.60–1.71 Å
   Ag: 5 to 6 O at 2.23–2.66 Å
   O: 1 Mn at 1.60–1.71 Å, 1 to 2 Ag at 2.23–2.66 Å, 0 to 1 Ca at 2.33–2.56 Å

* * *

Mixtures of solids and their lowest-energy products at 0 K

AgCl + Ir: no products of lower energy found
Tl2O + 3 MnO = 2 Tl + Mn3O4   -17 ± 4 kcal/mol
RuCl3 + CoCl2: no products of lower energy found
3 GdBr3 + 3 Eu = Gd + 3 EuBr2 + Gd2Br3   -118 ± 7 kcal/mol

* * *

Isostructural K2AgZCl6, Z = Ce, Pr, Sm, Tb and Tm, Fm-3m (No. 225) (±0.03 eV/atom)

compound   a (Å)   volume per formula unit (Å³)  Z–Cl distance (Å)  energy of formation (eV/atom)
K2AgCeCl6  10.758  311.3                         2.71               -2.040
K2AgPrCl6  10.715  307.6                         2.69               -2.031
K2AgSmCl6  10.630  300.3                         2.65               -2.042
K2AgTbCl6  10.560  294.4                         2.61               -2.056
K2AgTmCl6  10.468  286.8                         2.57               -2.072